## Polymorphs of Li3Mn2P2O8F3 (calculated, ±12 kJ/mol)

a) Cm, 198.8 Å³ per formula unit, energy above the lowest 9.8 kJ/mol; a = 8.777 Å, b = 10.198 Å, c = 5.981 Å, β = 132.1 °
   Li: 1 to 2 F at 1.89–2.10 Å, 2 to 4 O at 2.01–2.32 Å
   Mn: 4 O at 1.85–2.20 Å, 2 F at 1.92–1.94 Å
   P: 4 O at 1.52–1.55 Å
   O: 1 P at 1.52–1.55 Å, 1 Mn at 1.85–2.20 Å, 0 to 2 Li at 2.01–2.32 Å
   F: 1 to 2 Li at 1.89–2.10 Å, 1 to 2 Mn at 1.92–1.94 Å

b) P-1, 200.6 Å³ per formula unit, energy above the lowest 0.0 kJ/mol; a = 8.652 Å, b = 8.654 Å, c = 10.758 Å, α = 95.1 °, β = 90.1 °, γ = 90.1 °
   Li: 2 F at 1.87–1.95 Å, 1 to 2 O at 2.01–2.23 Å
   Mn: 4 O at 1.89–1.97 Å, 2 F at 2.04–2.16 Å
   P: 4 O at 1.52–1.55 Å
   O: 1 P at 1.52–1.55 Å, 1 Mn at 1.89–1.97 Å, 0 to 1 Li at 2.01–2.23 Å
   F: 2 Li at 1.87–1.95 Å, 1 to 2 Mn at 2.04–2.16 Å

c) Pc, 198.8 Å³ per formula unit, energy above the lowest 9.8 kJ/mol; a = 5.981 Å, b = 10.202 Å, c = 8.772 Å, β = 132.0 °
   Li: 1 to 2 F at 1.89–2.11 Å, 2 to 4 O at 2.01–2.35 Å
   Mn: 4 O at 1.85–2.21 Å, 2 F at 1.92–1.94 Å
   P: 4 O at 1.52–1.55 Å
   O: 1 P at 1.52–1.55 Å, 0 to 2 Li at 2.01–2.35 Å, 1 Mn at 1.85–2.21 Å
   F: 1 to 2 Li at 1.89–2.11 Å, 1 to 2 Mn at 1.92–1.94 Å

## Polymorphs of Li3Mn2P4O14 (±15 kJ/mol)

1) P1, 253.1 Å³ per formula unit, relative energy 40.5 kJ/mol
   Li: 4 to 5 O at 1.78–2.46 Å
   Mn: 5 to 6 O at 1.86–2.65 Å
   P: 4 O at 1.47–1.61 Å
   O: 1 to 2 P at 1.47–1.61 Å, 0 to 3 Li at 1.78–2.46 Å, 0 to 2 Mn at 1.86–2.65 Å

2) P-1, 253.9 Å³ per formula unit, relative energy 49.6 kJ/mol
   Li: 3 to 5 O at 1.81–2.28 Å
   Mn: 5 to 6 O at 1.89–2.68 Å
   P: 4 O at 1.47–1.62 Å
   O: 1 to 2 P at 1.47–1.62 Å, 0 to 2 Li at 1.81–2.28 Å, 0 to 2 Mn at 1.89–2.68 Å

3) P1, 251.8 Å³ per formula unit, relative energy 33.7 kJ/mol
   Li: 4 to 5 O at 1.81–2.47 Å
   Mn: 5 to 6 O at 1.87–2.69 Å
   P: 4 O at 1.47–1.62 Å
   O: 1 to 2 P at 1.47–1.62 Å, 0 to 2 Li at 1.81–2.47 Å, 0 to 2 Mn at 1.87–2.69 Å

4) Pc, 251.8 Å³ per formula unit, relative energy 33.7 kJ/mol
   Li: 4 to 5 O at 1.84–2.48 Å
   Mn: 5 to 6 O at 1.89–2.52 Å
   P: 4 O at 1.48–1.63 Å
   O: 1 to 2 P at 1.48–1.63 Å, 0 to 2 Li at 1.84–2.48 Å, 0 to 2 Mn at 1.89–2.52 Å

5) P1, 254.6 Å³ per formula unit, relative energy 30.4 kJ/mol
   Li: 4 to 5 O at 1.78–2.37 Å
   Mn: 5 to 6 O at 1.86–2.62 Å
   P: 4 O at 1.47–1.62 Å
   O: 1 to 2 P at 1.47–1.62 Å, 0 to 2 Li at 1.78–2.37 Å, 0 to 2 Mn at 1.86–2.62 Å

6) P1, 264.4 Å³ per formula unit, relative energy 0.0 kJ/mol
   Li: 4 O at 1.91–2.14 Å
   Mn: 6 O at 1.91–2.33 Å
   P: 4 O at 1.49–1.60 Å
   O: 1 to 2 P at 1.49–1.60 Å, 0 to 1 Mn at 1.91–2.33 Å, 0 to 2 Li at 1.91–2.14 Å